Crystal structures (calculated, ±0.05 eV per atom)

BaPdSb2
Space group Cmcm (No. 63), 16 atoms in the conventional cell
Cell: a = 4.812 Å, b = 18.547 Å, c = 4.892 Å
Ba ×4 at 0.0000 0.3929 0.2500; neighbours 10 Sb at 3.57–3.67 Å, 5 Pd at 3.72–3.85 Å, 6 Ba at 4.67–4.89 Å
Sb ×4 at 0.0000 0.0420 0.2500; neighbours 1 Pd at 2.66 Å, 2 Sb at 2.90 Å, 6 Ba at 3.64–3.67 Å
Sb ×4 at 0.0000 0.2489 0.7500; neighbours 4 Pd at 2.70–2.72 Å, 4 Ba at 3.57–3.62 Å
Pd ×4 at 0.5000 0.3148 0.7500; neighbours 5 Sb at 2.66–2.72 Å, 5 Ba at 3.72–3.85 Å
Volume 109.2 Å³ per formula unit, formation energy -3.66 eV per formula unit

BaPd2Sb2
Space group I4/mmm (No. 139), 10 atoms in the conventional cell
Cell: a = 4.683 Å, c = 10.923 Å
Ba ×2 at 0.5000 0.5000 0.5000; neighbours 8 Pd at 3.60 Å, 10 Sb at 3.62–3.99 Å, 4 Ba at 4.68 Å
Sb ×4 at 0.5000 0.5000 0.1343; neighbours 4 Pd at 2.66 Å, 1 Sb at 2.93 Å, 5 Ba at 3.62–3.99 Å
Pd ×4 at 0.5000 0.0000 0.2500; neighbours 4 Sb at 2.66 Å, 4 Pd at 3.31 Å, 4 Ba at 3.60 Å
Volume 119.8 Å³ per formula unit, formation energy -4.42 eV per formula unit
Same arrangement of atoms: LuNi2Si2, CeRh2Si2, NdNi2Ge2, ErNi2Ge2

Ba8PdU2Se16
Space group Pnnm (No. 58), 54 atoms in the conventional cell
Cell: a = 9.471 Å, b = 12.230 Å, c = 13.787 Å
Ba ×8 at 0.8911 0.8382 0.7443; neighbours 9 Se at 3.31–3.68 Å
Ba ×4 at 0.7935 0.5810 0.5000; neighbours 10 Se at 3.15–4.16 Å
Ba ×4 at 0.2370 0.8423 0.5000; neighbours 9 Se at 3.18–3.71 Å
U ×4 at 0.5000 0.0000 0.7437; neighbours 6 Se at 2.69–2.79 Å
Pd ×2 at 0.5000 0.0000 0.5000; neighbours 4 Se at 2.51 Å
Se ×4 at 0.5388 0.4068 0.5000; neighbours 1 Se at 2.40 Å, 5 Ba at 3.15–3.71 Å
Se ×4 at 0.9159 0.9263 0.5000; neighbours 1 Se at 2.41 Å, 4 Ba at 3.18–3.54 Å
Se ×8 at 0.5777 0.8498 0.6115; neighbours 1 Pd at 2.51 Å, 1 U at 2.69 Å, 4 Ba at 3.49–4.16 Å
Se ×8 at 0.5860 0.8508 0.8746; neighbours 1 U at 2.69 Å, 5 Ba at 3.26–3.50 Å
Se ×8 at 0.7300 0.5917 0.7508; neighbours 1 U at 2.79 Å, 5 Ba at 3.31–3.53 Å
Volume 798.4 Å³ per formula unit, formation energy -49.65 eV per formula unit

BaPdSi
Space group P2_13 (No. 198), 12 atoms in the conventional cell
Cell: a = 6.646 Å
Ba ×4 at 0.8647 0.3647 0.1353; neighbours 7 Pd at 3.12–3.92 Å, 7 Si at 3.35–3.73 Å, 6 Ba at 4.07 Å
Si ×4 at 0.1560 0.6560 0.8440; neighbours 3 Pd at 2.39 Å, 7 Ba at 3.35–3.73 Å
Pd ×4 at 0.5936 0.0936 0.4064; neighbours 3 Si at 2.39 Å, 7 Ba at 3.12–3.92 Å
Volume 73.4 Å³ per formula unit, formation energy -2.23 eV per formula unit
Same arrangement of atoms: LaRhSi, SrIrP, BaPtP, EuPdSi

BaPdSi3
Space group I4mm (No. 107), 10 atoms in the conventional cell
Cell: a = 4.381 Å, c = 10.144 Å
Ba ×2 at 0.5000 0.5000 0.8854; neighbours 13 Si at 3.29–3.95 Å, 5 Pd at 3.43–3.59 Å, 4 Ba at 4.38 Å
Si ×2 at 0.0000 0.0000 0.9960; neighbours 4 Si at 2.58 Å, 1 Pd at 2.60 Å, 5 Ba at 3.29–3.95 Å
Si ×4 at 0.0000 0.5000 0.6310; neighbours 2 Pd at 2.45 Å, 2 Si at 2.58 Å, 4 Ba at 3.32–3.39 Å
Pd ×2 at 0.0000 0.0000 0.7398; neighbours 5 Si at 2.45–2.60 Å, 5 Ba at 3.43–3.59 Å
Volume 97.3 Å³ per formula unit, formation energy -2.55 eV per formula unit
Same arrangement of atoms: CePtSi3

BaPdSn3
Space group I4mm (No. 107), 10 atoms in the conventional cell
Cell: a = 4.856 Å, c = 11.091 Å
Ba ×2 at 0.0000 0.0000 0.0002; neighbours 12 Sn at 3.57–3.69 Å, 5 Pd at 3.81–3.89 Å, 4 Ba at 4.86 Å
Sn ×4 at 0.5000 0.0000 0.2500; neighbours 2 Pd at 2.67 Å, 6 Sn at 3.02–3.43 Å, 4 Ba at 3.68 Å
Sn ×2 at 0.0000 0.0000 0.4124; neighbours 1 Pd at 2.63 Å, 4 Sn at 3.02 Å, 4 Ba at 3.57 Å
Pd ×2 at 0.5000 0.5000 0.1495; neighbours 5 Sn at 2.63–2.67 Å, 5 Ba at 3.81–3.89 Å
Volume 130.8 Å³ per formula unit, formation energy -3.68 eV per formula unit
Same arrangement of atoms: BaPtIn3, SrPdSn3

Ba2PdZn
Space group Amm2 (No. 38), 8 atoms in the conventional cell
Cell: a = 4.587 Å, b = 4.652 Å, c = 12.276 Å
Ba ×2 at 0.0000 0.0000 0.3597; neighbours 3 Zn at 3.34–3.74 Å, 4 Pd at 3.44 Å, 10 Ba at 4.12–4.65 Å
Ba ×2 at 0.5000 0.0000 0.6384; neighbours 3 Pd at 3.31–3.79 Å, 4 Zn at 3.42 Å, 10 Ba at 4.12–4.65 Å
Zn ×2 at 0.0000 0.5000 0.5550; neighbours 2 Pd at 2.65 Å, 7 Ba at 3.34–3.74 Å
Pd ×2 at 0.5000 0.5000 0.4468; neighbours 2 Zn at 2.65 Å, 7 Ba at 3.31–3.79 Å
Volume 131.0 Å³ per formula unit, formation energy -1.57 eV per formula unit

Ba3Pm
Space group Pm-3m (No. 221), 4 atoms in the conventional cell
Cell: a = 5.921 Å
Ba ×3 at 0.5000 0.0000 0.0000; neighbours 4 Pm at 4.19 Å, 8 Ba at 4.19 Å
Pm ×1 at 0.5000 0.5000 0.5000; neighbours 12 Ba at 4.19 Å
Volume 207.6 Å³ per formula unit, formation energy 0.94 eV per formula unit
Same arrangement of atoms: Dy3Tm, Pt3In, CrFe3, Yb3Cd